Relaxed crystal structures (computed, ±0.03 eV per atom)

Mo15Se19
Space group P2_1/m (No. 11), 68 atoms in the conventional cell
Cell: a = 9.407 Å, b = 19.619 Å, c = 9.417 Å, β = 119.90 °
Mo ×4 at 0.8183 0.1332 0.5069; neighbours 5 Se at 2.53–2.70 Å, 4 Mo at 2.67–2.80 Å
Mo ×2 at 0.3471 0.7500 0.5095; neighbours 4 Se at 2.52–2.58 Å, 6 Mo at 2.68–2.80 Å
Mo ×4 at 0.1533 0.5605 0.1731; neighbours 5 Se at 2.52–2.60 Å, 4 Mo at 2.68–2.83 Å
Mo ×4 at 0.0196 0.5602 0.8469; neighbours 5 Se at 2.52–2.60 Å, 4 Mo at 2.67–2.82 Å
Mo ×4 at 0.4930 0.3668 0.3118; neighbours 5 Se at 2.53–2.70 Å, 4 Mo at 2.67–2.80 Å
Mo ×4 at 0.6888 0.1332 0.1822; neighbours 5 Se at 2.53–2.70 Å, 4 Mo at 2.67–2.79 Å
Mo ×2 at 0.8375 0.2500 0.3473; neighbours 4 Se at 2.53–2.58 Å, 6 Mo at 2.68–2.80 Å
Mo ×4 at 0.8270 0.5602 0.9802; neighbours 5 Se at 2.53–2.59 Å, 4 Mo at 2.67–2.83 Å
Mo ×2 at 0.5099 0.2500 0.1632; neighbours 4 Se at 2.52–2.58 Å, 6 Mo at 2.68–2.79 Å
Se ×4 at 0.6230 0.3556 0.6266; neighbours 4 Mo at 2.52–2.60 Å
Se ×4 at 0.2941 0.0468 0.3309; neighbours 4 Mo at 2.54–2.60 Å
Se ×4 at 0.6264 0.6446 0.0022; neighbours 4 Mo at 2.52–2.60 Å
Se ×4 at 0.9967 0.8556 0.6238; neighbours 4 Mo at 2.53–2.60 Å
Se ×4 at 0.9992 0.3380 0.9994; neighbours 3 Mo at 2.52 Å
Se ×2 at 0.6966 0.2500 0.0346; neighbours 4 Mo at 2.56–2.70 Å
Se ×4 at 0.3331 0.5310 0.6663; neighbours 3 Mo at 2.53 Å
Se ×4 at 0.9626 0.5473 0.2939; neighbours 4 Mo at 2.54–2.60 Å
Se ×2 at 0.0340 0.7500 0.3380; neighbours 4 Mo at 2.56–2.70 Å
Se ×4 at 0.6686 0.4529 0.9632; neighbours 4 Mo at 2.54–2.60 Å
Se ×2 at 0.6619 0.7500 0.6954; neighbours 4 Mo at 2.56–2.70 Å
Volume 753.3 Å³ per formula unit, formation energy -18.16 eV per formula unit

MoSe
Space group P-6m2 (No. 187), 2 atoms in the conventional cell
Cell: a = 3.267 Å, c = 3.544 Å
Mo ×1 at 0.0000 0.0000 0.5000; neighbours 6 Se at 2.59 Å
Se ×1 at 0.6667 0.3333 0.0000; neighbours 6 Mo at 2.59 Å
Volume 32.8 Å³ per formula unit, formation energy -0.06 eV per formula unit
Same arrangement of atoms: CaI, SmI

MoSe2
Space group P6_3/mmc (No. 194), 6 atoms in the conventional cell
Cell: a = 3.276 Å, c = 12.889 Å
Mo ×2 at 0.6667 0.3333 0.7500; neighbours 6 Se at 2.52 Å
Se ×4 at 0.3333 0.6667 0.8792; neighbours 3 Mo at 2.52 Å
Volume 59.9 Å³ per formula unit, formation energy -2.29 eV per formula unit
Same arrangement of atoms: TaSe2, NbSe2, VS2, WSe2

Mo15Se19
Space group C2/c (No. 15), 136 atoms in the conventional cell
Cell: a = 23.208 Å, b = 9.619 Å, c = 12.964 Å, β = 110.81 °
Mo ×8 at 0.0651 0.2460 0.2946; neighbours 4 Se at 2.42–2.84 Å, 2 Mo at 2.55–2.83 Å
Mo ×8 at 0.0025 0.1862 0.6543; neighbours 4 Se at 2.45–2.68 Å, 3 Mo at 2.53–2.84 Å
Mo ×8 at 0.1530 0.5038 0.8286; neighbours 5 Se at 2.45–2.60 Å
Mo ×8 at 0.4669 0.8975 0.0730; neighbours 5 Se at 2.49–3.09 Å, 3 Mo at 2.50–2.82 Å
Mo ×8 at 0.1237 0.8561 0.5265; neighbours 6 Se at 2.44–2.92 Å, 1 Mo at 2.87 Å
Mo ×8 at 0.0098 0.1244 0.0666; neighbours 4 Se at 2.51–2.64 Å, 4 Mo at 2.82–2.89 Å
Mo ×8 at 0.1241 0.7927 0.3046; neighbours 5 Se at 2.49–2.83 Å, 1 Mo at 2.81 Å
Mo ×4 at 0.5000 0.0302 0.2500; neighbours 2 Mo at 2.50 Å, 4 Se at 2.53–3.23 Å
Se ×8 at 0.3101 0.1792 0.0201; neighbours 3 Mo at 2.49–2.55 Å
Se ×8 at 0.4228 0.0988 0.3377; neighbours 6 Mo at 2.45–3.09 Å
Se ×8 at 0.2870 0.2910 0.2604; neighbours 1 Se at 2.48 Å, 1 Mo at 2.49 Å
Se ×8 at 0.1480 0.9733 0.8944; neighbours 3 Mo at 2.51–2.84 Å
Se ×8 at 0.0541 0.6574 0.4965; neighbours 6 Mo at 2.44–3.23 Å
Se ×8 at 0.2616 0.5099 0.3367; neighbours 1 Se at 2.48 Å, 2 Mo at 2.49–2.92 Å
Se ×8 at 0.4141 0.4292 0.4021; neighbours 5 Mo at 2.51–2.83 Å
Se ×4 at 0.5000 0.4581 0.7500; neighbours 6 Mo at 2.42–2.59 Å
Se ×8 at 0.1440 0.3404 0.4731; neighbours 3 Mo at 2.46–2.55 Å
Se ×8 at 0.3475 0.7664 0.2770; neighbours 3 Mo at 2.52–2.67 Å
Volume 676.3 Å³ per formula unit, formation energy -4.00 eV per formula unit